Crystal structures (calculated, ±0.05 eV/atom)

### CeGa
Space group Cmcm (No. 63), 8 atoms in the conventional cell
Cell: a = 4.444 Å, b = 11.331 Å, c = 4.178 Å
Ce ×4 at 0.0000 0.1420 0.2500; neighbours 7 Ga at 3.16–3.27 Å, 10 Ce at 3.84–4.44 Å
Ga ×4 at 0.0000 0.4308 0.2500; neighbours 2 Ga at 2.61 Å, 7 Ce at 3.16–3.27 Å
Volume 52.6 Å³ per formula unit, formation energy -0.654 eV/atom

### CeGaGe
Space group I4_1md (No. 109), 12 atoms in the conventional cell
Cell: a = 4.272 Å, c = 14.511 Å
Ce ×4 at 0.5000 0.5000 0.8325; neighbours 6 Ge at 3.22–3.26 Å, 6 Ga at 3.23–3.25 Å, 8 Ce at 4.21–4.27 Å
Ga ×4 at 0.0000 0.0000 0.9156; neighbours 3 Ge at 2.42–2.45 Å, 6 Ce at 3.23–3.25 Å
Ge ×4 at 0.5000 0.5000 0.2489; neighbours 3 Ga at 2.42–2.45 Å, 6 Ce at 3.22–3.26 Å
Volume 66.2 Å³ per formula unit, formation energy -0.827 eV/atom
Same arrangement of atoms: CeNiSi, ThRhSi, LaNiSi, CeAlGe